Relaxed crystal structures (computed, machine-learned potential, ±3 kJ/mol per atom)

### Cs2ZnCl4
Space group Pnma (No. 62), 28 atoms in the conventional cell
Cell: a = 9.689 Å, b = 7.257 Å, c = 12.714 Å
Cs ×4; neighbours 11 Cl at 3.55–4.09 Å
Cs ×4; neighbours 9 Cl at 3.41–3.74 Å
Zn ×4; neighbours 4 Cl at 2.26 Å
Cl ×4; neighbours 1 Zn at 2.26 Å, 5 Cs at 3.49–4.02 Å
Cl ×4; neighbours 1 Zn at 2.27 Å, 5 Cs at 3.41–3.98 Å
Cl ×8; neighbours 1 Zn at 2.26 Å, 5 Cs at 3.42–4.09 Å
Volume 223.5 Å³ per formula unit, formation energy -1376 kJ/mol

---

### Cs2ZrCl6
Space group Fm-3m (No. 225), 36 atoms in the conventional cell
Cell: a = 10.266 Å
Cs ×8; neighbours 12 Cl at 3.63 Å
Zr ×4; neighbours 6 Cl at 2.46 Å
Cl ×24; neighbours 1 Zr at 2.46 Å, 4 Cs at 3.63 Å
Volume 270.5 Å³ per formula unit, formation energy -2020 kJ/mol
Same arrangement of atoms: K2TiCl6, Mg2FeH6, K2TeBr6, Mg2OsH6

---

### CuCl
Space group P6_3mc (No. 186), 4 atoms in the conventional cell
Cell: a = 3.809 Å, c = 6.268 Å
Cu ×2; neighbours 4 Cl at 2.33 Å
Cl ×2; neighbours 4 Cu at 2.33 Å
Volume 39.4 Å³ per formula unit, formation energy -136 kJ/mol
Same arrangement of atoms: MnS, PmH, BeTe, MgTe